Relaxed crystal structure (computed, machine-learned potential, ±3 kJ/mol per atom)

Ga2TeSe2
Space group I4_1md (No. 109), 20 atoms in the conventional cell
Cell: a = 7.236 Å, c = 10.657 Å
Ga ×8 at 0.0000 0.2258 0.4263; neighbours 3 Se at 2.41–2.46 Å, 1 Te at 2.56 Å
Te ×4 at 0.0000 0.0000 0.0245; neighbours 2 Ga at 2.56 Å
Se ×8 at 0.5000 0.7486 0.1519; neighbours 3 Ga at 2.41–2.46 Å
Volume 139.5 Å³ per formula unit, formation energy −307 kJ/mol
Same arrangement of atoms: Ga2TeS2